Crystal structures (computed, ±0.05 eV per atom)

Li2NiSi4O10
Space group P2_12_12_1 (No. 19), 68 atoms in the conventional cell
Cell: a = 6.749 Å, b = 9.357 Å, c = 14.163 Å
Li ×4; neighbours 3 O at 1.91–1.97 Å
Li ×4; neighbours 4 O at 1.84–2.15 Å
Si ×4; neighbours 4 O at 1.58–1.64 Å
Si ×4; neighbours 4 O at 1.60–1.62 Å
Si ×4; neighbours 4 O at 1.60–1.64 Å
Si ×4; neighbours 4 O at 1.58–1.65 Å
Ni ×4; neighbours 4 O at 1.93–2.01 Å
O ×4; neighbours 2 Si at 1.62 Å
O ×4; neighbours 2 Si at 1.64 Å
O ×4; neighbours 1 Si at 1.60 Å, 2 Li at 1.96–1.99 Å, 1 Ni at 2.01 Å
O ×4; neighbours 2 Si at 1.64 Å, 1 Li at 2.02 Å
O ×4; neighbours 2 Si at 1.60 Å
O ×4; neighbours 2 Si at 1.63 Å, 1 Li at 2.15 Å
O ×4; neighbours 1 Si at 1.58 Å, 1 Ni at 1.93 Å, 1 Li at 1.97 Å
O ×4; neighbours 1 Si at 1.58 Å, 1 Li at 1.84 Å, 1 Ni at 1.96 Å
O ×4; neighbours 2 Si at 1.60 Å
O ×4; neighbours 1 Si at 1.60 Å, 1 Li at 1.91 Å, 1 Ni at 1.99 Å
Volume 223.6 Å³ per formula unit, formation energy -47.16 eV per formula unit

SiO2
Space group P3_221 (No. 154), 9 atoms in the conventional cell
Cell: a = 4.625 Å, c = 6.552 Å
Si ×3; neighbours 2 O at 1.71 Å, 2 Si at 2.30 Å
O ×6; neighbours 1 O at 1.50 Å, 1 Si at 1.71 Å
Volume 40.5 Å³ per formula unit, formation energy -1.93 eV per formula unit

Li2NiP2O7
Space group P2_1/c (No. 14), 96 atoms in the conventional cell
Cell: a = 10.827 Å, b = 9.579 Å, c = 9.614 Å, β = 101.99 °
Li ×4; neighbours 5 O at 1.88–2.26 Å
Li ×4; neighbours 4 O at 1.84–2.08 Å
Li ×4; neighbours 4 O at 1.86–1.99 Å
Li ×4; neighbours 5 O at 1.92–2.31 Å
Ni ×4; neighbours 6 O at 2.04–2.14 Å
Ni ×4; neighbours 5 O at 2.00–2.11 Å
P ×4; neighbours 4 O at 1.50–1.59 Å
P ×4; neighbours 4 O at 1.49–1.60 Å
P ×4; neighbours 4 O at 1.50–1.59 Å
P ×4; neighbours 4 O at 1.51–1.60 Å
O ×4; neighbours 1 P at 1.50 Å, 2 Li at 1.84–1.88 Å
O ×4; neighbours 1 P at 1.51 Å, 1 Li at 1.93 Å, 1 Ni at 2.04 Å
O ×4; neighbours 1 P at 1.53 Å, 2 Ni at 2.05 Å
O ×4; neighbours 1 P at 1.52 Å, 1 Ni at 2.00 Å, 1 Li at 2.07 Å
O ×4; neighbours 2 P at 1.59 Å
O ×4; neighbours 1 P at 1.51 Å, 1 Li at 1.92 Å, 1 Ni at 2.08 Å
O ×4; neighbours 1 P at 1.55 Å, 2 Li at 1.92–2.31 Å, 1 Ni at 2.04 Å
O ×4; neighbours 1 P at 1.49 Å, 2 Li at 1.86–1.92 Å
O ×4; neighbours 2 P at 1.59 Å
O ×4; neighbours 1 P at 1.50 Å, 2 Li at 1.91–1.99 Å
O ×4; neighbours 1 P at 1.55 Å, 2 Ni at 2.11 Å, 1 Li at 2.22 Å
O ×4; neighbours 1 P at 1.51 Å, 2 Li at 1.91–2.26 Å, 1 Ni at 2.07 Å
O ×4; neighbours 1 P at 1.53 Å, 2 Li at 1.96–2.08 Å, 1 Ni at 2.11 Å
O ×4; neighbours 1 P at 1.53 Å, 2 Li at 1.93–2.10 Å, 1 Ni at 2.14 Å
Volume 121.9 Å³ per formula unit, formation energy -29.07 eV per formula unit

Fe4OF7
Space group P-1 (No. 2), 24 atoms in the conventional cell
Cell: a = 4.690 Å, b = 5.690 Å, c = 10.646 Å, α = 98.31 °, β = 90.49 °, γ = 90.45 °
Fe ×2; neighbours 1 O at 1.80 Å, 5 F at 1.97–2.19 Å
Fe ×2; neighbours 5 F at 2.00–2.21 Å, 1 O at 2.02 Å
Fe ×2; neighbours 6 F at 1.97–2.13 Å
Fe ×2; neighbours 1 O at 1.92 Å, 5 F at 2.07–2.14 Å
O ×2; neighbours 3 Fe at 1.80–2.02 Å
F ×2; neighbours 3 Fe at 1.97–2.13 Å
F ×2; neighbours 3 Fe at 1.97–2.13 Å
F ×2; neighbours 3 Fe at 2.00–2.08 Å
F ×2; neighbours 3 Fe at 2.01–2.09 Å
F ×2; neighbours 3 Fe at 1.97–2.13 Å
F ×2; neighbours 3 Fe at 1.99–2.21 Å
F ×2; neighbours 3 Fe at 2.02–2.19 Å
Volume 140.5 Å³ per formula unit, formation energy -28.04 eV per formula unit

MgSn
Space group Amm2 (No. 38), 12 atoms in the conventional cell
Cell: a = 5.292 Å, b = 3.283 Å, c = 16.543 Å
Mg ×2; neighbours 6 Sn at 3.15–3.20 Å, 6 Mg at 3.22–3.28 Å
Mg ×2; neighbours 4 Sn at 3.13–3.25 Å, 8 Mg at 3.22–3.28 Å
Mg ×2; neighbours 4 Sn at 3.06 Å, 8 Mg at 3.23–3.28 Å
Sn ×2; neighbours 4 Mg at 3.15–3.25 Å, 8 Sn at 3.28–3.31 Å
Sn ×2; neighbours 6 Mg at 3.06–3.20 Å, 4 Sn at 3.28 Å
Sn ×2; neighbours 4 Mg at 3.06–3.13 Å, 6 Sn at 3.28–3.31 Å
Volume 47.9 Å³ per formula unit, formation energy -0.05 eV per formula unit

Na3Ba3C5O15
Space group Cc (No. 9), 104 atoms in the conventional cell
Cell: a = 11.000 Å, b = 18.946 Å, c = 6.581 Å, β = 90.15 °
Ba ×4; neighbours 10 O at 2.70–3.02 Å
Ba ×4; neighbours 10 O at 2.71–3.02 Å
Ba ×4; neighbours 10 O at 2.71–3.00 Å
Na ×4; neighbours 8 O at 2.37–2.70 Å
Na ×4; neighbours 8 O at 2.39–2.68 Å
Na ×4; neighbours 8 O at 2.39–2.76 Å
C ×4; neighbours 3 O at 1.28–1.30 Å
C ×4; neighbours 3 O at 1.27–1.30 Å
C ×4; neighbours 3 O at 1.28–1.30 Å
C ×4; neighbours 3 O at 1.24–1.28 Å
C ×4; neighbours 3 O at 1.28 Å
O ×4; neighbours 1 C at 1.30 Å, 2 Na at 2.59–2.67 Å, 2 Ba at 2.76–2.80 Å
O ×4; neighbours 1 C at 1.30 Å, 2 Na at 2.59–2.68 Å, 2 Ba at 2.76–2.78 Å
O ×4; neighbours 1 C at 1.30 Å, 2 Na at 2.58–2.66 Å, 2 Ba at 2.76–2.78 Å
O ×4; neighbours 1 C at 1.30 Å, 2 Na at 2.57–2.66 Å, 2 Ba at 2.76–2.80 Å
O ×4; neighbours 1 C at 1.30 Å, 2 Na at 2.58–2.65 Å, 2 Ba at 2.75–2.81 Å
O ×4; neighbours 1 C at 1.30 Å, 2 Na at 2.58–2.70 Å, 2 Ba at 2.77–2.79 Å
O ×4; neighbours 1 C at 1.28 Å, 2 Na at 2.39 Å, 1 Ba at 2.70 Å
O ×4; neighbours 1 C at 1.27 Å, 2 Na at 2.39 Å, 1 Ba at 2.71 Å
O ×4; neighbours 1 C at 1.28 Å, 2 Na at 2.37 Å, 1 Ba at 2.71 Å
O ×4; neighbours 1 C at 1.28 Å, 2 Na at 2.60–2.70 Å, 2 Ba at 3.00–3.02 Å
O ×4; neighbours 1 C at 1.28 Å, 2 Na at 2.68–2.76 Å, 2 Ba at 2.98–3.02 Å
O ×4; neighbours 1 C at 1.24 Å, 2 Na at 2.51–2.56 Å, 2 Ba at 2.97 Å
O ×4; neighbours 1 C at 1.28 Å, 3 Ba at 2.74–2.76 Å
O ×4; neighbours 1 C at 1.29 Å, 3 Ba at 2.73–2.75 Å
O ×4; neighbours 1 C at 1.28 Å, 3 Ba at 2.74–2.77 Å
Volume 342.9 Å³ per formula unit, formation energy -57.11 eV per formula unit

* * *

Crystal structures (±0.05 eV/atom)

AuNI3
Space group Pnma (No. 62), 20 atoms in the conventional cell
Cell: a = 8.471 Å, b = 9.836 Å, c = 7.916 Å
Au ×4 at 0.5000 0.0000 0.0000; neighbours 4 I at 2.61–2.71 Å
I ×8 at 0.1333 0.5565 0.7893; neighbours 1 Au at 2.61 Å, 1 I at 3.33 Å
I ×4 at 0.4396 0.7500 0.1277; neighbours 2 Au at 2.71 Å, 2 I at 3.33 Å
N ×4 at 0.8404 0.7500 0.9736
Volume 164.9 Å³ per formula unit, formation energy 1.062 eV/atom

DyNiGa
Space group C2/m (No. 12), 12 atoms in the conventional cell
Cell: a = 9.693 Å, b = 4.170 Å, c = 6.799 Å, β = 129.05 °
Dy ×4 at 0.5579 0.0000 0.8122; neighbours 6 Ni at 2.83–3.46 Å, 6 Ga at 3.00–3.14 Å, 6 Dy at 3.38–4.17 Å
Ga ×4 at 0.6762 0.5000 0.5986; neighbours 3 Ni at 2.46–2.58 Å, 1 Ga at 2.77 Å, 6 Dy at 3.00–3.14 Å
Ni ×4 at 0.8436 0.0000 0.7977; neighbours 3 Ga at 2.46–2.58 Å, 1 Ni at 2.50 Å, 6 Dy at 2.83–3.46 Å
Volume 53.4 Å³ per formula unit, formation energy -0.655 eV/atom

EuZn13
Space group Fm-3c (No. 226), 112 atoms in the conventional cell
Cell: a = 12.189 Å
Eu ×8 at 0.2500 0.7500 0.7500; neighbours 24 Zn at 3.54 Å
Zn ×96 at 0.5000 0.8796 0.6794; neighbours 10 Zn at 2.54–2.94 Å, 2 Eu at 3.54 Å
Zn ×8 at 0.5000 0.0000 0.0000; neighbours 12 Zn at 2.63 Å
Volume 226.4 Å³ per formula unit, formation energy -0.177 eV/atom